Relaxed crystal structures (computed, machine-learned potential, ±3 kJ/mol per atom)

CrS2O8
Space group Pbca (No. 61), 88 atoms in the conventional cell
Cell: a = 8.738 Å, b = 12.596 Å, c = 8.958 Å
Cr ×8 at 0.3940 0.3739 0.8562; neighbours 6 O at 1.86–1.96 Å
S ×8 at 0.4343 0.7823 0.9242; neighbours 4 O at 1.41–1.52 Å
S ×8 at 0.8121 0.0152 0.8467; neighbours 4 O at 1.41–1.50 Å
O ×8 at 0.8028 0.0245 0.0136; neighbours 1 S at 1.50 Å, 1 Cr at 1.91 Å
O ×8 at 0.5141 0.1305 0.9910; neighbours 1 S at 1.41 Å
O ×8 at 0.0241 0.1759 0.9799; neighbours 1 S at 1.48 Å, 1 Cr at 1.96 Å
O ×8 at 0.2615 0.7786 0.9120; neighbours 1 S at 1.51 Å, 1 Cr at 1.88 Å
O ×8 at 0.7768 0.4174 0.8131; neighbours 1 S at 1.49 Å, 1 Cr at 1.91 Å
O ×8 at 0.5252 0.4875 0.8082; neighbours 1 S at 1.50 Å, 1 Cr at 1.88 Å
O ×8 at 0.4923 0.7829 0.7643; neighbours 1 S at 1.52 Å, 1 Cr at 1.86 Å
O ×8 at 0.7661 0.1078 0.7707; neighbours 1 S at 1.41 Å
Volume 123.3 Å³ per formula unit, formation energy -1601 kJ/mol

Ba3ZnV4O14
Space group P2_1/c (No. 14), 88 atoms in the conventional cell
Cell: a = 7.150 Å, b = 13.852 Å, c = 13.965 Å, β = 108.95 °
Ba ×4 at 0.4418 0.7295 0.7040; neighbours 11 O at 2.64–3.46 Å
Ba ×4 at 0.7739 0.8922 0.0154; neighbours 10 O at 2.62–3.56 Å
Ba ×4 at 0.8867 0.9453 0.7171; neighbours 11 O at 2.73–3.45 Å
V ×4 at 0.0146 0.6878 0.7674; neighbours 4 O at 1.68–1.80 Å
V ×4 at 0.1974 0.8312 0.9498; neighbours 4 O at 1.67–1.84 Å
V ×4 at 0.3996 0.9722 0.7407; neighbours 4 O at 1.66–1.82 Å
V ×4 at 0.3903 0.1103 0.5493; neighbours 4 O at 1.65–1.83 Å
Zn ×4 at 0.1114 0.5982 0.0073; neighbours 5 O at 2.01–2.16 Å
O ×4 at 0.1029 0.6238 0.6893; neighbours 1 V at 1.68 Å, 3 Ba at 2.78 Å
O ×4 at 0.9944 0.6093 0.8561; neighbours 1 V at 1.69 Å, 1 Zn at 2.01 Å, 1 Ba at 2.74 Å
O ×4 at 0.8051 0.7443 0.6972; neighbours 1 V at 1.69 Å, 3 Ba at 2.64–3.11 Å
O ×4 at 0.1946 0.7782 0.8286; neighbours 2 V at 1.80–1.84 Å, 2 Ba at 2.93–3.23 Å
O ×4 at 0.4167 0.8685 0.0257; neighbours 1 V at 1.67 Å, 3 Ba at 2.62–3.56 Å
O ×4 at 0.1114 0.7506 0.0160; neighbours 1 V at 1.69 Å, 1 Zn at 2.12 Å, 2 Ba at 2.92–3.11 Å
O ×4 at 0.0409 0.9264 0.9226; neighbours 1 V at 1.69 Å, 3 Ba at 2.68–2.84 Å
O ×4 at 0.3022 0.0241 0.8205; neighbours 1 V at 1.66 Å, 3 Ba at 2.78–3.46 Å
O ×4 at 0.5915 0.9003 0.8019; neighbours 1 V at 1.69 Å, 3 Ba at 2.77–2.84 Å
O ×4 at 0.2221 0.9010 0.6595; neighbours 1 V at 1.71 Å, 1 Zn at 2.01 Å, 2 Ba at 2.80–2.83 Å
O ×4 at 0.5077 0.0576 0.6750; neighbours 2 V at 1.82–1.83 Å, 2 Ba at 2.87–3.01 Å
O ×4 at 0.3493 0.2224 0.5766; neighbours 1 V at 1.65 Å, 2 Ba at 2.69–2.94 Å
O ×4 at 0.5394 0.1105 0.4784; neighbours 1 V at 1.67 Å, 2 Ba at 3.41–3.45 Å
O ×4 at 0.1644 0.0528 0.4857; neighbours 1 V at 1.76 Å, 2 Zn at 2.10–2.16 Å, 1 Ba at 2.74 Å
Volume 327.0 Å³ per formula unit, formation energy -5898 kJ/mol

KLi2FeO3
Space group Cmc2_1 (No. 36), 28 atoms in the conventional cell
Cell: a = 8.636 Å, b = 6.448 Å, c = 6.005 Å
K ×4 at 0.5000 0.1753 0.2512; neighbours 10 O at 2.58–3.40 Å
Li ×8 at 0.7689 0.9959 0.5021; neighbours 3 O at 1.98 Å
Fe ×4 at 0.5000 0.6823 0.2505; neighbours 4 O at 1.84–1.91 Å
O ×4 at 0.0000 0.9998 0.0005; neighbours 2 Fe at 1.91 Å, 2 Li at 2.00 Å, 2 K at 2.58 Å
O ×8 at 0.3208 0.1625 0.7476; neighbours 1 Fe at 1.84 Å, 2 Li at 1.98 Å, 4 K at 2.67–3.40 Å
Volume 83.6 Å³ per formula unit, formation energy -1255 kJ/mol

K4LiMn4O8
Space group Pm (No. 6), 17 atoms in the conventional cell
Cell: a = 6.753 Å, b = 2.943 Å, c = 12.366 Å, β = 95.77 °
K ×1 at 0.3307 0.0000 0.8684; neighbours 6 O at 2.56–2.73 Å
K ×1 at 0.0381 0.0000 0.3031; neighbours 6 O at 2.55–3.31 Å
K ×1 at 0.6058 0.5000 0.1395; neighbours 6 O at 2.65–2.92 Å
K ×1 at 0.9579 0.5000 0.6677; neighbours 5 O at 2.61–2.79 Å
Li ×1 at 0.2411 0.0000 0.4940; neighbours 3 O at 1.80–1.89 Å
Mn ×1 at 0.8205 0.0000 0.9119; neighbours 5 O at 1.91–2.18 Å
Mn ×1 at 0.1029 0.5000 0.0696; neighbours 5 O at 1.92–2.19 Å
Mn ×1 at 0.4656 0.5000 0.6190; neighbours 5 O at 1.94–2.19 Å
Mn ×1 at 0.6001 0.0000 0.4180; neighbours 5 O at 1.99–2.30 Å
O ×1 at 0.6404 0.5000 0.9064; neighbours 2 Mn at 1.91 Å, 3 K at 2.56–2.92 Å
O ×1 at 0.2854 0.0000 0.0853; neighbours 2 Mn at 1.92 Å, 4 K at 2.65–3.31 Å
O ×1 at 0.2858 0.0000 0.6471; neighbours 1 Li at 1.89 Å, 2 Mn at 1.96 Å, 3 K at 2.69–2.72 Å
O ×1 at 0.7572 0.5000 0.3590; neighbours 2 Mn at 1.99 Å, 3 K at 2.55–2.80 Å
O ×1 at 0.0088 0.5000 0.8947; neighbours 3 Mn at 1.97–2.19 Å, 3 K at 2.67–2.79 Å
O ×1 at 0.9169 0.0000 0.0860; neighbours 3 Mn at 1.96–2.18 Å, 3 K at 2.70–2.73 Å
O ×1 at 0.3576 0.5000 0.4457; neighbours 2 Li at 1.80 Å, 3 Mn at 2.19–2.25 Å, 2 K at 3.03 Å
O ×1 at 0.6477 0.0000 0.6051; neighbours 3 Mn at 1.94–2.30 Å, 2 K at 2.61 Å
Volume 244.5 Å³ per formula unit, formation energy -3046 kJ/mol